# Crystal structure (calculated, machine-learned potential, ±0.03 eV per atom)

### LaTe
Space group Pm-3m (No. 221), 2 atoms in the conventional cell
Cell: a = 3.893 Å
La ×1; neighbours 8 Te at 3.37 Å, 6 La at 3.89 Å
Te ×1; neighbours 8 La at 3.37 Å
Volume 59.0 Å³ per formula unit, formation energy -3.39 eV per formula unit
Same arrangement of atoms: DyCu, YbHg, CaPd, HfZn

# Crystal structure (±3 kJ/mol per atom)

### La2Te3
Space group I-42d (No. 122), 80 atoms in the conventional cell
Cell: a = 9.558 Å, c = 28.789 Å
La ×16 at 0.8700 0.7436 0.9597; neighbours 8 Te at 3.20–3.46 Å, 7 La at 4.40–4.58 Å
La ×8 at 0.5000 0.0000 0.9174; neighbours 8 Te at 3.21–3.39 Å, 8 La at 4.41–4.58 Å
La ×8 at 0.2500 0.6200 0.8750; neighbours 8 Te at 3.22–3.44 Å, 6 La at 4.40–4.53 Å
Te ×16 at 0.8275 0.0748 0.9326; neighbours 6 La at 3.24–3.46 Å
Te ×16 at 0.4251 0.3225 0.8978; neighbours 5 La at 3.20–3.39 Å
Te ×16 at 0.3244 0.5801 0.7655; neighbours 5 La at 3.20–3.39 Å
Volume 164.4 Å³ per formula unit, formation energy -882 kJ/mol